## Polymorphs of Mg16Al12Pb (calculated, from a machine-learned potential, ±19 kJ/mol)

1) Cm, 583.5 Å³ per formula unit, energy above the lowest 0.0 kJ/mol
   Mg: 4 to 12 Al at 2.86–3.27 Å, 4 to 7 Mg at 3.02–3.50 Å, 0 to 1 Pb at 3.12–3.46 Å
   Al: 3 Al at 2.66–2.81 Å, 0 to 1 Pb at 2.95–3.03 Å, 5 to 8 Mg at 2.86–3.27 Å
   Pb: 3 Al at 2.95–3.03 Å, 8 Mg at 3.12–3.46 Å
2) R3m, 583.6 Å³ per formula unit, energy above the lowest 10.3 kJ/mol
   Mg: 3 to 7 Mg at 3.04–3.20 Å, 5 to 12 Al at 2.86–3.27 Å, 0 to 1 Pb at 3.06–3.54 Å
   Al: 3 Al at 2.68–2.81 Å, 7 to 8 Mg at 2.86–3.27 Å, 0 to 1 Pb at 3.14 Å
   Pb: 7 Mg at 3.06–3.54 Å, 6 Al at 3.14 Å
3) I-43m, 585.2 Å³ per formula unit, energy above the lowest 47.2 kJ/mol
   Mg: 5 to 6 Al at 2.87–3.15 Å, 3 to 7 Mg at 3.03–3.17 Å, 0 to 1 Pb at 3.15 Å
   Al: 3 Al at 2.75–2.80 Å, 7 Mg at 2.87–3.15 Å, 1 Pb at 3.25 Å
   Pb: 4 Mg at 3.15 Å, 12 Al at 3.25 Å